# Crystal structures (computed, from a machine-learned potential, ±5 kJ/mol per atom)

### Sr4Nb2O9
Space group Immm (No. 71), 60 atoms in the conventional cell
Cell: a = 5.848 Å, b = 8.197 Å, c = 18.561 Å
Sr ×4 at 0.5000 0.2363 0.0000
Sr ×8 at 0.5000 0.2309 0.6426
Sr ×4 at 0.0000 0.5000 0.6721
Nb ×2 at 0.5000 0.5000 0.5000
Nb ×4 at 0.0000 0.0000 0.6620
Nb ×2 at 0.5000 0.0000 0.5000
O ×4 at 0.0000 0.2529 0.0000
O ×8 at 0.0000 0.2250 0.6362
O ×8 at 0.7317 0.0000 0.5752
O ×8 at 0.2501 0.5000 0.7748
O ×8 at 0.7713 0.0000 0.9246
Volume 222.4 Å³ per formula unit, formation energy -4551 kJ/mol

### Nd3Lu2Ga3O12
Space group Ia-3d (No. 230), 160 atoms in the conventional cell
Cell: a = 12.840 Å
Nd ×24 at 0.1250 0.0000 0.2500
Lu ×16 at 0.0000 0.0000 0.0000
Ga ×24 at 0.3750 0.0000 0.2500
O ×96 at 0.0926 0.1915 0.2806
Volume 264.6 Å³ per formula unit, formation energy -6431 kJ/mol
Same arrangement of atoms: Ca3Y2Si3O12, Ca3Sc2Si3O12, Li3Fe2Ge3O12, Ca3Al2Ge3O12

### C2H6Br2N2S
Space group P4_12_12 (No. 92), 52 atoms in the conventional cell
Cell: a = 7.365 Å, c = 12.707 Å
H ×8 at 0.7045 0.3292 0.6316
H ×8 at 0.4762 0.3508 0.5846
H ×8 at 0.5285 0.1848 0.6828
C ×8 at 0.5615 0.3186 0.6520
S ×4 at 0.5167 0.4833 0.7500
Br ×8 at 0.4137 0.7792 0.6170
N ×8 at 0.5725 0.6815 0.7202
Volume 172.3 Å³ per formula unit, formation energy 265 kJ/mol